Relaxed crystal structure (computed, machine-learned potential, ±3 kJ/mol per atom)

Cs2BaCl4
Space group I-42d (No. 122), 28 atoms in the conventional cell
Cell: a = 9.647 Å, c = 9.957 Å
Cs ×8 at 0.7500 0.8913 0.3750; neighbours 8 Cl at 3.31–3.53 Å
Ba ×4 at 0.5000 0.5000 0.5000; neighbours 8 Cl at 3.13–3.40 Å
Cl ×16 at 0.5703 0.3151 0.7825; neighbours 2 Ba at 3.13–3.40 Å, 4 Cs at 3.31–3.53 Å
Volume 231.7 Å³ per formula unit, formation energy -1737 kJ/mol
Same arrangement of atoms: SrGd2Se4, BaCe2S4, Cs2BaBr4, PbDy2S4

* * *

Relaxed crystal structures (±0.03 eV per atom)

### NaBaCuClO2
Space group P4mm (No. 99), 6 atoms in the conventional cell
Cell: a = 3.918 Å, c = 6.911 Å
Ba ×1; neighbours 4 O at 2.59 Å, 4 Cl at 3.30 Å
Na ×1; neighbours 4 O at 2.40 Å, 4 Cl at 3.43 Å
Cu ×1; neighbours 4 O at 1.96 Å
Cl ×1; neighbours 4 Ba at 3.30 Å, 4 Na at 3.43 Å
O ×2; neighbours 2 Cu at 1.96 Å, 2 Na at 2.40 Å, 2 Ba at 2.59 Å
Volume 106.1 Å³ per formula unit, formation energy −11.40 eV per formula unit

### Ba2Cu2Pb2NbClO8
Space group Amm2 (No. 38), 32 atoms in the conventional cell
Cell: a = 15.318 Å, b = 5.595 Å, c = 5.597 Å
Ba ×4; neighbours 12 O at 2.78–3.08 Å
Nb ×2; neighbours 6 O at 1.93–2.03 Å
Cu ×4; neighbours 5 O at 1.98–2.33 Å
Pb ×4; neighbours 4 O at 2.43 Å, 4 Cl at 3.33 Å
Cl ×2; neighbours 8 Pb at 3.33 Å
O ×8; neighbours 2 Cu at 1.98 Å, 2 Pb at 2.43 Å, 2 Ba at 2.90–2.91 Å
O ×4; neighbours 1 Nb at 1.95 Å, 1 Cu at 2.33 Å, 4 Ba at 2.78–2.87 Å
O ×4; neighbours 2 Nb at 1.93–2.03 Å, 4 Ba at 3.01–3.08 Å
Volume 239.9 Å³ per formula unit, formation energy −33.15 eV per formula unit

### Ba2Cu3Cl2O4
Space group I4/mmm (No. 139), 22 atoms in the conventional cell
Cell: a = 5.499 Å, c = 13.709 Å
Ba ×4; neighbours 4 O at 2.73 Å, 4 Cl at 3.14 Å
Cu ×2; neighbours 4 O at 1.93 Å
Cu ×4; neighbours 4 O at 1.94 Å
Cl ×4; neighbours 4 Ba at 3.14 Å
O ×8; neighbours 3 Cu at 1.93–1.94 Å, 2 Ba at 2.73 Å
Volume 207.2 Å³ per formula unit, formation energy −20.16 eV per formula unit
Same arrangement of atoms: Ba2Cu3Br2O4, Sr2Cu3Br2O4

### Ba3Cu2Cl2O4
Space group Pmma (No. 51), 22 atoms in the conventional cell
Cell: a = 6.512 Å, b = 5.967 Å, c = 10.522 Å
Ba ×2; neighbours 8 O at 2.63–2.96 Å, 1 Cl at 3.51 Å
Ba ×2; neighbours 4 O at 2.75 Å, 5 Cl at 3.14–3.51 Å
Ba ×2; neighbours 4 O at 2.75 Å, 5 Cl at 3.23–3.38 Å
Cu ×2; neighbours 4 O at 1.98 Å, 2 Cu at 2.42 Å, 1 Cl at 2.56 Å
Cu ×2; neighbours 4 O at 1.98 Å, 2 Cu at 2.42 Å
Cl ×2; neighbours 1 Cu at 2.56 Å, 5 Ba at 3.14–3.51 Å
Cl ×2; neighbours 6 Ba at 3.15–3.51 Å
O ×8; neighbours 2 Cu at 1.98 Å, 4 Ba at 2.63–2.96 Å
Volume 204.4 Å³ per formula unit, formation energy −24.69 eV per formula unit